Crystal structures (computed, machine-learned potential, ±0.9 kcal/mol per atom)

### SCl2O2
Space group Fdd2 (No. 43), 40 atoms in the conventional cell
Cell: a = 9.994 Å, b = 14.585 Å, c = 5.659 Å
S ×8; neighbours 2 O at 1.42 Å, 2 Cl at 2.00 Å
Cl ×16; neighbours 1 S at 2.00 Å
O ×16; neighbours 1 S at 1.42 Å
Volume 103.1 Å³ per formula unit, formation energy -98 kcal/mol

### SbS8Cl5O
Space group Pnma (No. 62), 60 atoms in the conventional cell
Cell: a = 16.077 Å, b = 8.776 Å, c = 10.498 Å
Sb ×4; neighbours 1 O at 2.15 Å, 5 Cl at 2.32–2.39 Å
S ×8; neighbours 2 S at 2.06 Å
S ×4; neighbours 2 S at 2.06 Å
S ×8; neighbours 2 S at 2.05 Å
S ×8; neighbours 2 S at 2.05–2.12 Å
S ×4; neighbours 1 O at 1.53 Å, 2 S at 2.12 Å
Cl ×4; neighbours 1 Sb at 2.33 Å
Cl ×4; neighbours 1 Sb at 2.32 Å
Cl ×8; neighbours 1 Sb at 2.34 Å
Cl ×4; neighbours 1 Sb at 2.39 Å
O ×4; neighbours 1 S at 1.53 Å, 1 Sb at 2.15 Å
Volume 370.3 Å³ per formula unit, formation energy -148 kcal/mol

### TaSCl7O
Space group Pnma (No. 62), 40 atoms in the conventional cell
Cell: a = 15.832 Å, b = 9.014 Å, c = 7.068 Å
Ta ×4; neighbours 1 O at 2.24 Å, 5 Cl at 2.24–2.35 Å
S ×4; neighbours 1 O at 1.47 Å, 2 Cl at 2.03 Å
Cl ×8; neighbours 1 S at 2.03 Å
Cl ×8; neighbours 1 Ta at 2.32 Å
Cl ×4; neighbours 1 Ta at 2.30 Å
Cl ×4; neighbours 1 Ta at 2.35 Å
Cl ×4; neighbours 1 Ta at 2.24 Å
O ×4; neighbours 1 S at 1.47 Å, 1 Ta at 2.24 Å
Volume 252.1 Å³ per formula unit, formation energy -272 kcal/mol

### Ta2US6Cl6O
Space group P-1 (No. 2), 32 atoms in the conventional cell
Cell: a = 6.818 Å, b = 9.403 Å, c = 12.655 Å, α = 84.77 °, β = 82.54 °, γ = 89.47 °
U ×2; neighbours 1 O at 2.31 Å, 4 Cl at 2.75–2.80 Å, 4 S at 2.81–2.92 Å
Ta ×2; neighbours 1 O at 2.00 Å, 2 Cl at 2.30–2.33 Å, 4 S at 2.44–2.56 Å
Ta ×2; neighbours 1 O at 1.99 Å, 2 Cl at 2.30–2.36 Å, 4 S at 2.44–2.57 Å
S ×2; neighbours 1 S at 2.07 Å, 2 Ta at 2.51 Å
S ×2; neighbours 1 S at 2.08 Å, 1 Ta at 2.44 Å, 1 U at 2.90 Å
S ×2; neighbours 1 S at 2.08 Å, 1 Ta at 2.48 Å, 1 U at 2.81 Å
S ×2; neighbours 1 S at 2.08 Å, 1 Ta at 2.45 Å, 1 U at 2.92 Å
S ×2; neighbours 1 S at 2.08 Å, 1 Ta at 2.44 Å, 1 U at 2.85 Å
S ×2; neighbours 1 S at 2.07 Å, 2 Ta at 2.56 Å
Cl ×2; neighbours 2 U at 2.75 Å
Cl ×2; neighbours 1 Ta at 2.33 Å
Cl ×2; neighbours 1 Ta at 2.30 Å
Cl ×2; neighbours 1 Ta at 2.36 Å
Cl ×2; neighbours 2 U at 2.76–2.80 Å
Cl ×2; neighbours 1 Ta at 2.30 Å
O ×2; neighbours 2 Ta at 1.99 Å, 1 U at 2.31 Å
Volume 400.5 Å³ per formula unit, formation energy -535 kcal/mol

### Ti4S24Cl6O
Space group Pbcn (No. 60), 140 atoms in the conventional cell
Cell: a = 27.565 Å, b = 9.124 Å, c = 13.425 Å
Ti ×8; neighbours 1 O at 2.01 Å, 2 Cl at 2.21–2.54 Å, 4 S at 2.40–2.50 Å
Ti ×8; neighbours 1 O at 2.00 Å, 2 Cl at 2.21–2.54 Å, 4 S at 2.40–2.52 Å
S ×8; neighbours 2 S at 2.06 Å
S ×8; neighbours 2 S at 2.06 Å
S ×8; neighbours 1 S at 2.04 Å, 2 Ti at 2.40–2.50 Å
S ×8; neighbours 2 S at 2.06 Å
S ×8; neighbours 2 S at 2.06 Å
S ×8; neighbours 1 S at 2.05 Å, 2 Ti at 2.40–2.52 Å
S ×8; neighbours 2 S at 2.06 Å
S ×8; neighbours 1 S at 2.05 Å, 2 Ti at 2.41–2.50 Å
S ×8; neighbours 1 S at 2.04 Å, 2 Ti at 2.41–2.49 Å
S ×8; neighbours 2 S at 2.06 Å
S ×8; neighbours 2 S at 2.06 Å
S ×8; neighbours 2 S at 2.06 Å
Cl ×8; neighbours 1 Ti at 2.21 Å
Cl ×8; neighbours 2 Ti at 2.54 Å
Cl ×8; neighbours 1 Ti at 2.21 Å
O ×4; neighbours 4 Ti at 2.00 Å
Volume 844.1 Å³ per formula unit, formation energy -626 kcal/mol

### Ti4S8Cl6O
Space group C2/c (No. 15), 76 atoms in the conventional cell
Cell: a = 9.075 Å, b = 16.065 Å, c = 12.522 Å, β = 107.81 °
Ti ×8; neighbours 1 O at 2.00 Å, 2 Cl at 2.22–2.53 Å, 4 S at 2.39–2.53 Å
Ti ×8; neighbours 1 O at 2.01 Å, 2 Cl at 2.21–2.52 Å, 4 S at 2.40–2.53 Å
S ×8; neighbours 1 S at 2.04 Å, 2 Ti at 2.41–2.53 Å
S ×8; neighbours 1 S at 2.04 Å, 2 Ti at 2.40–2.53 Å
S ×8; neighbours 1 S at 2.04 Å, 2 Ti at 2.39–2.51 Å
S ×8; neighbours 1 S at 2.04 Å, 2 Ti at 2.40–2.50 Å
Cl ×8; neighbours 2 Ti at 2.52 Å
Cl ×8; neighbours 1 Ti at 2.22 Å
Cl ×8; neighbours 1 Ti at 2.21 Å
O ×4; neighbours 4 Ti at 2.00 Å
Volume 434.5 Å³ per formula unit, formation energy -625 kcal/mol

### TiSCl6O
Space group P2_1/c (No. 14), 36 atoms in the conventional cell
Cell: a = 7.542 Å, b = 9.785 Å, c = 12.138 Å, β = 103.96 °
Ti ×4; neighbours 1 O at 2.19 Å, 5 Cl at 2.21–2.47 Å
S ×4; neighbours 1 O at 1.46 Å, 2 Cl at 2.02–2.04 Å
Cl ×4; neighbours 1 Ti at 2.21 Å
Cl ×4; neighbours 1 S at 2.04 Å
Cl ×4; neighbours 1 Ti at 2.21 Å
Cl ×4; neighbours 2 Ti at 2.44–2.47 Å
Cl ×4; neighbours 1 Ti at 2.22 Å
Cl ×4; neighbours 1 S at 2.02 Å
O ×4; neighbours 1 S at 1.46 Å, 1 Ti at 2.19 Å
Volume 217.3 Å³ per formula unit, formation energy -262 kcal/mol

### TiSCl6O
Space group P-1 (No. 2), 18 atoms in the conventional cell
Cell: a = 6.113 Å, b = 7.533 Å, c = 10.686 Å, α = 107.54 °, β = 91.70 °, γ = 112.16 °
Ti ×2; neighbours 5 Cl at 2.17–2.46 Å, 1 O at 2.23 Å
S ×2; neighbours 1 O at 1.46 Å, 2 Cl at 2.03 Å
Cl ×2; neighbours 1 Ti at 2.22 Å
Cl ×2; neighbours 1 S at 2.03 Å
Cl ×2; neighbours 1 S at 2.05 Å
Cl ×2; neighbours 2 Ti at 2.44–2.46 Å
Cl ×2; neighbours 1 Ti at 2.22 Å
Cl ×2; neighbours 1 Ti at 2.17 Å
O ×2; neighbours 1 S at 1.46 Å, 1 Ti at 2.23 Å
Volume 214.4 Å³ per formula unit, formation energy -262 kcal/mol